Relaxed crystal structure (computed, machine-learned potential, ±1.2 kcal/mol per atom)

Ti2WAl
Space group P4/mmm (No. 123), 4 atoms in the conventional cell
Cell: a = 4.345 Å, c = 3.359 Å
Ti ×2 at 0.5000 0.0000 0.5000
Al ×1 at 0.0000 0.0000 0.0000
W ×1 at 0.5000 0.5000 0.0000
Volume 63.4 Å³ per formula unit, formation energy -19 kcal/mol